## Crystal structure (computed, ±5 kJ/mol per atom)

HfFe6Ge6
Space group P6/mmm (No. 191), 13 atoms in the conventional cell
Cell: a = 5.039 Å, c = 8.056 Å
Hf ×1; neighbours 8 Ge at 2.75–2.91 Å, 12 Fe at 3.22 Å
Fe ×6; neighbours 6 Ge at 2.48–2.63 Å, 4 Fe at 2.52 Å, 2 Hf at 3.22 Å
Ge ×2; neighbours 1 Ge at 2.56 Å, 6 Fe at 2.63 Å, 1 Hf at 2.75 Å
Ge ×2; neighbours 6 Fe at 2.48 Å, 3 Hf at 2.91 Å
Ge ×2; neighbours 6 Fe at 2.49 Å
Volume 177.2 Å³ per formula unit, formation energy -287 kJ/mol